Crystal structure (computed, ±0.05 eV per atom)

CoPb3N3
Space group P6_3/m (No. 176), 14 atoms in the conventional cell
Cell: a = 10.187 Å, c = 3.570 Å
Co ×2 at 0.6667 0.3333 0.7500
Pb ×6 at 0.9767 0.6355 0.2500
N ×6 at 0.8704 0.4724 0.7500
Volume 160.4 Å³ per formula unit, formation energy 4.77 eV per formula unit